# Relaxed crystal structures (computed, machine-learned potential, ±1.2 kcal/mol per atom)

Ce3Ho
Space group Pm-3m (No. 221), 4 atoms in the conventional cell
Cell: a = 5.039 Å
Ce ×3 at 0.5000 0.0000 0.0000
Ho ×1 at 0.5000 0.5000 0.5000
Volume 128.0 Å³ per formula unit, formation energy 3 kcal/mol
Same arrangement of atoms: Ce3Dy, Gd3In, U3C, Pa3Ge

Mg2CeHo
Space group Fm-3m (No. 225), 16 atoms in the conventional cell
Cell: a = 7.638 Å
Ce ×4 at 0.0000 0.5000 0.5000
Ho ×4 at 0.0000 0.0000 0.5000
Mg ×8 at 0.7500 0.2500 0.7500
Volume 111.4 Å³ per formula unit, formation energy -9 kcal/mol
Same arrangement of atoms: Li2CaIn, PrHoIn2

Ce4Ho11S22
Space group C2/m (No. 12), 74 atoms in the conventional cell
Cell: a = 38.923 Å, b = 3.950 Å, c = 11.292 Å, β = 91.96 °
Ce ×4 at 0.8954 0.0000 0.4886
Ce ×4 at 0.6325 0.0000 0.1498
Ho ×4 at 0.7020 0.5000 0.4426
Ho ×4 at 0.5384 0.0000 0.2278
Ho ×4 at 0.8414 0.5000 0.1993
Ho ×4 at 0.7358 0.0000 0.1486
Ho ×4 at 0.9301 0.0000 0.1415
Ho ×2 at 0.0000 0.0000 0.5000
S ×4 at 0.9122 0.0000 0.7467
S ×4 at 0.8114 0.0000 0.8084
S ×4 at 0.7206 0.0000 0.9093
S ×4 at 0.5576 0.0000 0.0070
S ×4 at 0.8645 0.0000 0.0477
S ×4 at 0.9068 0.5000 0.2896
S ×4 at 0.5468 0.0000 0.4686
S ×4 at 0.6494 0.0000 0.4073
S ×4 at 0.8312 0.0000 0.3488
S ×4 at 0.9924 0.0000 0.2587
S ×4 at 0.7447 0.0000 0.3813
Volume 867.6 Å³ per formula unit, formation energy -2078 kcal/mol

CeHo3S6
Space group P2_1/m (No. 11), 20 atoms in the conventional cell
Cell: a = 10.953 Å, b = 3.971 Å, c = 11.265 Å, β = 108.51 °
Ce ×2 at 0.5502 0.7500 0.6950
Ho ×2 at 0.1813 0.7500 0.5036
Ho ×2 at 0.9414 0.7500 0.8319
Ho ×2 at 0.6620 0.7500 0.0865
S ×2 at 0.9782 0.7500 0.6110
S ×2 at 0.3041 0.7500 0.7522
S ×2 at 0.8951 0.7500 0.0580
S ×2 at 0.4174 0.7500 0.0933
S ×2 at 0.2339 0.7500 0.2727
S ×2 at 0.6192 0.7500 0.4632
Volume 232.3 Å³ per formula unit, formation energy -561 kcal/mol

CeHo4S7
Space group C2/m (No. 12), 24 atoms in the conventional cell
Cell: a = 12.972 Å, b = 3.816 Å, c = 11.520 Å, β = 105.37 °
Ce ×2 at 0.5000 0.5000 0.0000
Ho ×4 at 0.8871 0.0000 0.5764
Ho ×4 at 0.6979 0.0000 0.8094
S ×4 at 0.7368 0.0000 0.3543
S ×4 at 0.8336 0.5000 0.9462
S ×4 at 0.5454 0.5000 0.7781
S ×2 at 0.0000 0.5000 0.5000
Volume 275.0 Å³ per formula unit, formation energy -656 kcal/mol

CeI3
Space group Cmcm (No. 63), 16 atoms in the conventional cell
Cell: a = 4.343 Å, b = 13.935 Å, c = 9.911 Å
Ce ×4 at 0.5000 0.2419 0.7500
I ×8 at 0.0000 0.3552 0.5646
I ×4 at 0.0000 0.0786 0.7500
Volume 150.0 Å³ per formula unit, formation energy -157 kcal/mol

# Relaxed crystal structures (±3 kJ/mol per atom)

### CeI3
Space group P6_3/mmc (No. 194), 8 atoms in the conventional cell
Cell: a = 10.470 Å, c = 4.149 Å
Ce ×2 at 0.3333 0.6667 0.7500
I ×6 at 0.2032 0.7968 0.2500
Volume 196.9 Å³ per formula unit, formation energy -608 kJ/mol
Same arrangement of atoms: HoBr3

### K2CeI5
Space group Pnma (No. 62), 32 atoms in the conventional cell
Cell: a = 14.181 Å, b = 9.768 Å, c = 8.994 Å
K ×8 at 0.6731 0.0040 0.4422
Ce ×4 at 0.9941 0.7500 0.4182
I ×4 at 0.8159 0.7500 0.6325
I ×8 at 0.9209 0.0471 0.3284
I ×4 at 0.9948 0.7500 0.0604
I ×4 at 0.7119 0.7500 0.1659
Volume 311.5 Å³ per formula unit, formation energy -1327 kJ/mol

### K3CeI6
Space group Fm-3m (No. 225), 40 atoms in the conventional cell
Cell: a = 12.666 Å
K ×8 at 0.2500 0.7500 0.2500
K ×4 at 0.5000 0.0000 0.0000
Ce ×4 at 0.0000 0.5000 0.5000
I ×24 at 0.2432 0.0000 0.0000
Volume 508.0 Å³ per formula unit, formation energy -1503 kJ/mol
Same arrangement of atoms: Na3DyCl6, Na3YCl6, Li3AlF6, Na3AuBr6

### K2NaCeI6
Space group Fm-3m (No. 225), 40 atoms in the conventional cell
Cell: a = 12.214 Å
K ×8 at 0.2500 0.7500 0.2500
Na ×4 at 0.5000 0.5000 0.5000
Ce ×4 at 0.5000 0.5000 0.0000
I ×24 at 0.2517 0.0000 0.0000
Volume 455.6 Å³ per formula unit, formation energy -1500 kJ/mol
Same arrangement of atoms: Ba2NiUO6, K2LiMoBr6, K2ErAuCl6, K2HgSbI6

### RbK2CeI6
Space group Fm-3m (No. 225), 40 atoms in the conventional cell
Cell: a = 12.903 Å
K ×8 at 0.7500 0.2500 0.2500
Rb ×4 at 0.0000 0.5000 0.0000
Ce ×4 at 0.5000 0.0000 0.5000
I ×24 at 0.7390 0.5000 0.0000
Volume 537.1 Å³ per formula unit, formation energy -1488 kJ/mol
Same arrangement of atoms: Na2AgAuCl6, Na2AgMoF6, Na2HgGaCl6

### La9Ce3Si8S32I4
Space group P1 (No. 1), 56 atoms in the conventional cell
Cell: a = 8.903 Å, b = 13.181 Å, c = 13.414 Å, α = 64.72 °, β = 80.73 °, γ = 71.82 °
La ×1 at 0.6053 0.0013 0.3181
La ×1 at 0.7350 0.8711 0.9484
La ×1 at 0.2349 0.3714 0.4485
La ×1 at 0.8948 0.4981 0.1821
La ×1 at 0.3953 0.9983 0.6821
La ×1 at 0.6721 0.3281 0.9216
La ×1 at 0.1732 0.8274 0.4228
La ×1 at 0.3273 0.6724 0.0776
La ×1 at 0.8276 0.1723 0.5778
Ce ×1 at 0.2665 0.1290 0.0519
Ce ×1 at 0.7671 0.6289 0.5523
Ce ×1 at 0.1041 0.5001 0.8188
Si ×1 at 0.7073 0.6132 0.9159
Si ×1 at 0.2069 0.1133 0.4162
Si ×1 at 0.0062 0.6733 0.2971
Si ×1 at 0.5052 0.1739 0.7969
Si ×1 at 0.2928 0.3867 0.0826
Si ×1 at 0.7943 0.8858 0.5839
Si ×1 at 0.9935 0.3271 0.7037
Si ×1 at 0.4931 0.8269 0.2035
S ×1 at 0.7562 0.5463 0.7936
S ×1 at 0.2540 0.0468 0.2936
S ×1 at 0.3922 0.3055 0.8546
S ×1 at 0.8942 0.8042 0.3557
S ×1 at 0.2455 0.4534 0.2050
S ×1 at 0.7458 0.9536 0.7056
S ×1 at 0.6052 0.6949 0.1460
S ×1 at 0.1055 0.1951 0.6463
S ×1 at 0.9156 0.6474 0.9365
S ×1 at 0.4146 0.1480 0.4370
S ×1 at 0.9048 0.5318 0.3842
S ×1 at 0.4042 0.0322 0.8839
S ×1 at 0.0859 0.3509 0.0620
S ×1 at 0.5871 0.8500 0.5635
S ×1 at 0.0938 0.4694 0.6177
S ×1 at 0.5931 0.9693 0.1164
S ×1 at 0.6557 0.4796 0.0631
S ×1 at 0.1567 0.9794 0.5637
S ×1 at 0.2461 0.6186 0.3376
S ×1 at 0.7449 0.1191 0.8381
S ×1 at 0.3416 0.5209 0.9349
S ×1 at 0.8442 0.0200 0.4366
S ×1 at 0.7543 0.3836 0.6610
S ×1 at 0.2538 0.8835 0.1612
S ×1 at 0.5234 0.7683 0.8787
S ×1 at 0.0232 0.2685 0.3791
S ×1 at 0.9825 0.7252 0.1277
S ×1 at 0.4828 0.2255 0.6275
S ×1 at 0.4761 0.2312 0.1201
S ×1 at 0.9776 0.7303 0.6218
S ×1 at 0.0175 0.2751 0.8730
S ×1 at 0.5179 0.7743 0.3729
I ×1 at 0.6175 0.3822 0.3673
I ×1 at 0.1172 0.8827 0.8675
I ×1 at 0.3835 0.6170 0.6327
I ×1 at 0.8832 0.1178 0.1321
Volume 1351.6 Å³ per formula unit, formation energy -9631 kJ/mol